Relaxed crystal structures (computed, ±0.05 eV/atom)

HoB2C2
Space group P4_2/mmc (No. 131), 10 atoms in the conventional cell
Cell: a = 3.778 Å, c = 7.043 Å
Ho ×2 at 0.0000 0.0000 0.7500
B ×4 at 0.2147 0.5000 0.0000
C ×4 at 0.5000 0.1876 0.0000
Volume 50.3 Å³ per formula unit, formation energy -0.375 eV/atom
Same arrangement of atoms: TbB2C2, YbB2C2, SmB2C2, CaB2C2

HoB2C
Space group P4_2/mbc (No. 135), 32 atoms in the conventional cell
Cell: a = 6.752 Å, c = 7.336 Å
Ho ×8 at 0.3093 0.8093 0.7500
B ×8 at 0.1529 0.0346 0.0000
B ×8 at 0.0972 0.5939 0.0000
C ×8 at 0.1772 0.0408 0.5000
Volume 41.8 Å³ per formula unit, formation energy -0.634 eV/atom
Same arrangement of atoms: DyB2C, TmB2C, LuB2C, ScB2C

HoNi2B2C
Space group I4/mmm (No. 139), 12 atoms in the conventional cell
Cell: a = 3.501 Å, c = 10.475 Å
Ho ×2 at 0.5000 0.5000 0.5000
Ni ×4 at 0.0000 0.5000 0.2500
B ×4 at 0.0000 0.0000 0.3585
C ×2 at 0.5000 0.5000 0.0000
Volume 64.2 Å³ per formula unit, formation energy -0.540 eV/atom
Same arrangement of atoms: TbNi2B2C, GdNi2B2C, TmNi2B2C, CeNi2B2C